Relaxed crystal structure (computed, from a machine-learned potential, ±0.03 eV/atom)

### PtO3
Space group R-3c (No. 167), 24 atoms in the conventional cell
Cell: a = 4.818 Å, c = 12.402 Å
Pt ×6 at 0.3333 0.6667 0.6667; neighbours 6 O at 1.94 Å
O ×18 at 0.3333 0.9847 0.4167; neighbours 2 Pt at 1.94 Å
Volume 41.6 Å³ per formula unit, formation energy −0.027 eV/atom